Relaxed crystal structure (calculated, ±0.03 eV/atom)

### ZnSb2O4
Space group P4_2/mbc (No. 135), 28 atoms in the conventional cell
Cell: a = 8.466 Å, c = 5.918 Å
Zn ×4 at 0.5000 0.0000 0.2500; neighbours 6 O at 2.07–2.15 Å
Sb ×8 at 0.8363 0.8228 0.0000; neighbours 3 O at 1.94–1.99 Å
O ×8 at 0.4051 0.8576 0.5000; neighbours 1 Sb at 1.94 Å, 2 Zn at 2.07 Å
O ×8 at 0.1796 0.6796 0.7500; neighbours 2 Sb at 1.99 Å, 1 Zn at 2.15 Å
Volume 106.1 Å³ per formula unit, formation energy -1.589 eV/atom